Relaxed crystal structures (computed, ±5 kJ/mol per atom)

LiFe2F9
Space group P-1 (No. 2), 24 atoms in the conventional cell
Cell: a = 5.337 Å, b = 7.393 Å, c = 9.037 Å, α = 84.75 °, β = 77.34 °, γ = 88.88 °
Li ×2; neighbours 6 F at 1.87–2.22 Å
Fe ×2; neighbours 6 F at 1.73–2.10 Å
Fe ×2; neighbours 6 F at 1.80–2.20 Å
F ×2; neighbours 1 Fe at 1.92 Å, 1 Li at 1.99 Å
F ×2; neighbours 1 Fe at 1.75 Å, 1 Li at 1.95 Å
F ×2; neighbours 2 Fe at 1.82–2.10 Å
F ×2; neighbours 1 Fe at 2.20 Å, 1 Li at 2.22 Å
F ×2; neighbours 1 Fe at 1.73 Å, 1 Li at 2.21 Å
F ×2; neighbours 1 Fe at 1.75 Å, 1 Li at 2.00 Å
F ×2; neighbours 2 Fe at 1.93 Å
F ×2; neighbours 2 Fe at 1.89–1.93 Å
F ×2; neighbours 1 Fe at 1.80 Å, 1 Li at 1.87 Å
Volume 173.2 Å³ per formula unit, formation energy -2409 kJ/mol

---

MnSn3P4O16
Space group Pm (No. 6), 24 atoms in the conventional cell
Cell: a = 4.983 Å, b = 6.023 Å, c = 10.100 Å, β = 90.80 °
Mn ×1; neighbours 6 O at 2.09–2.36 Å
Sn ×1; neighbours 6 O at 1.99–2.12 Å
Sn ×1; neighbours 6 O at 1.99–2.13 Å
Sn ×1; neighbours 6 O at 2.27–2.57 Å
P ×1; neighbours 4 O at 1.48–1.57 Å
P ×1; neighbours 4 O at 1.49–1.56 Å
P ×1; neighbours 4 O at 1.49–1.57 Å
P ×1; neighbours 4 O at 1.49–1.58 Å
O ×1; neighbours 1 P at 1.48 Å, 1 Sn at 2.37 Å
O ×1; neighbours 1 P at 1.53 Å, 1 Sn at 1.99 Å
O ×1; neighbours 1 P at 1.49 Å, 1 Mn at 2.09 Å
O ×1; neighbours 1 P at 1.53 Å, 1 Sn at 1.99 Å
O ×1; neighbours 1 P at 1.55 Å, 1 Sn at 2.02 Å
O ×1; neighbours 1 P at 1.49 Å, 1 Sn at 2.27 Å
O ×1; neighbours 1 P at 1.54 Å, 1 Sn at 1.99 Å
O ×1; neighbours 1 P at 1.49 Å, 1 Mn at 2.15 Å
O ×2; neighbours 1 P at 1.57 Å, 1 Sn at 2.13 Å, 1 Mn at 2.18 Å
O ×2; neighbours 1 P at 1.56 Å, 2 Sn at 2.04–2.57 Å
O ×2; neighbours 1 P at 1.57 Å, 1 Sn at 2.08 Å, 1 Mn at 2.36 Å
O ×2; neighbours 1 P at 1.58 Å, 2 Sn at 2.12–2.36 Å
Volume 303.1 Å³ per formula unit, formation energy -5143 kJ/mol

---

NbPd3
Space group Pmmn (No. 59), 24 atoms in the conventional cell
Cell: a = 5.472 Å, b = 13.561 Å, c = 4.828 Å
Nb ×4; neighbours 12 Pd at 2.71–2.78 Å, 4 Nb at 3.86–3.92 Å
Nb ×2; neighbours 12 Pd at 2.74–2.78 Å, 4 Nb at 3.86 Å
Pd ×8; neighbours 8 Pd at 2.73–2.79 Å, 4 Nb at 2.77 Å
Pd ×4; neighbours 8 Pd at 2.72–2.81 Å, 4 Nb at 2.76–2.78 Å
Pd ×4; neighbours 4 Nb at 2.74–2.78 Å, 8 Pd at 2.76–2.78 Å
Pd ×2; neighbours 4 Nb at 2.71–2.74 Å, 8 Pd at 2.75–2.81 Å
Volume 59.7 Å³ per formula unit, formation energy -187 kJ/mol

---

Relaxed crystal structure (±3 kJ/mol per atom)

### MgCu2O3
Space group Pmmn (No. 59), 12 atoms in the conventional cell, origin choice 2
Cell: a = 3.989 Å, b = 9.291 Å, c = 3.159 Å
Mg ×2 at 0.2500 0.2500 0.1336; neighbours 6 O at 2.01–2.15 Å
Cu ×4 at 0.2500 0.5865 0.3242; neighbours 4 O at 1.92–2.00 Å
O ×4 at 0.2500 0.0949 0.6266; neighbours 3 Cu at 1.94–2.00 Å, 2 Mg at 2.12–2.15 Å
O ×2 at 0.2500 0.7500 0.9514; neighbours 2 Cu at 1.92 Å, 2 Mg at 2.01 Å
Volume 58.5 Å³ per formula unit, formation energy -903 kJ/mol